Reaction energies between solids at 0 K (computed)

2 KI + MgO → K2O + MgI2
Formation energies (kJ/mol): KI -328.73; MgO -603.70; K2O -350.09; MgI2 -367.46.
ΔE = 1×(-350.09) + 1×(-367.46) − 2×(-328.73) − 1×(-603.70) ≈ 544 ± 10 kJ/mol

2 AlCl3 + Y2Se3 → Al2Se3 + 2 YCl3
Formation energies (kJ/mol): AlCl3 -710.7; Y2Se3 -1059.7; Al2Se3 -508.5; YCl3 -1017.9.
ΔE = 1×(-508.5) + 2×(-1017.9) − 2×(-710.7) − 1×(-1059.7) ≈ -63 ± 40 kJ/mol

---

KI + AgF -> KF + AgI   -23 ± 0.7 kcal/mol
SrF2 + ZnSe -> SrSe + ZnF2   43 ± 3 kcal/mol
2 CsBr + CdTe -> Cs2Te + CdBr2   58 ± 4 kcal/mol
3 K2S + Y2Se3 -> 3 K2Se + Y2S3   -33 ± 10 kcal/mol
Li2S + ZnI2 -> 2 LiI + ZnS   -20 ± 3 kcal/mol
3 Na2O + Ca3N2 -> 2 Na3N + 3 CaO   -24 ± 11 kcal/mol
3 CdF2 + Y2Se3 -> 3 CdSe + 2 YF3   -174 ± 10 kcal/mol
K2S + CaBr2 -> 2 KBr + CaS   -51 ± 3 kcal/mol

---

4 KI + HfBr4 = 4 KBr + HfI4   -20 ± 9 kJ/mol
Ga2Se3 + Nd2Te3 = Ga2Te3 + Nd2Se3   -72 ± 30 kJ/mol
Cs2O + ZnCl2 = 2 CsCl + ZnO   -481 ± 10 kJ/mol